Crystal structures (calculated, ±5 kJ/mol per atom)

### K2MgGd2Mo4O16
Space group P1 (No. 1), 25 atoms in the conventional cell
Cell: a = 7.433 Å, b = 7.713 Å, c = 7.717 Å, α = 118.06 °, β = 94.73 °, γ = 114.73 °
K ×1 at 0.2199 0.2975 0.4811; neighbours 10 O at 2.61–3.36 Å
K ×1 at 0.7931 0.7875 0.6131; neighbours 10 O at 2.64–3.31 Å
Gd ×1 at 0.7612 0.2443 0.0247; neighbours 8 O at 2.28–2.97 Å
Gd ×1 at 0.2371 0.7614 0.9842; neighbours 8 O at 2.30–2.68 Å
Mg ×1 at 0.9535 0.8006 0.2872; neighbours 5 O at 1.97–2.00 Å
Mo ×1 at 0.3280 0.3464 0.0624; neighbours 5 O at 1.75–2.21 Å
Mo ×1 at 0.6570 0.6462 0.9274; neighbours 5 O at 1.73–2.06 Å
Mo ×1 at 0.7281 0.1804 0.5031; neighbours 6 O at 1.77–2.43 Å
Mo ×1 at 0.2905 0.8030 0.4907; neighbours 6 O at 1.76–2.25 Å
O ×1 at 0.1640 0.9771 0.5686; neighbours 1 Mo at 1.85 Å, 1 Mg at 1.97 Å, 2 K at 2.67–2.74 Å
O ×1 at 0.8153 0.9852 0.3891; neighbours 1 Mo at 1.77 Å, 1 Mg at 2.00 Å, 2 K at 2.71–2.77 Å
O ×1 at 0.6118 0.4501 0.6691; neighbours 2 Mo at 1.73–2.43 Å, 2 K at 2.61–2.64 Å
O ×1 at 0.3978 0.5530 0.3312; neighbours 2 Mo at 1.77–2.25 Å, 2 K at 2.68–2.73 Å
O ×1 at 0.9357 0.3946 0.7551; neighbours 1 Mo at 1.80 Å, 2 Gd at 2.34–2.97 Å, 1 K at 3.17 Å
O ×1 at 0.0750 0.6035 0.2130; neighbours 1 Mo at 1.95 Å, 1 Mg at 1.97 Å, 2 Gd at 2.34–2.68 Å
O ×1 at 0.3914 0.1365 0.0369; neighbours 1 Mo at 1.80 Å, 2 Gd at 2.43–2.54 Å
O ×1 at 0.6114 0.8784 0.9599; neighbours 1 Mo at 1.87 Å, 2 Gd at 2.32–2.60 Å, 1 K at 3.02 Å
O ×1 at 0.6662 0.5213 0.0993; neighbours 2 Mo at 1.98–2.21 Å, 1 Mg at 2.00 Å, 1 Gd at 2.36 Å, 1 K at 3.31 Å
O ×1 at 0.3519 0.4992 0.9242; neighbours 2 Mo at 1.90–2.06 Å, 1 Gd at 2.38 Å, 1 K at 2.87 Å
O ×1 at 0.5898 0.0502 0.6751; neighbours 2 Mo at 2.00–2.11 Å, 1 Gd at 2.28 Å, 1 K at 2.90 Å
O ×1 at 0.4314 0.9702 0.3338; neighbours 2 Mo at 1.93–2.18 Å, 1 Gd at 2.30 Å, 1 K at 3.32 Å
O ×1 at 0.0513 0.1878 0.9746; neighbours 1 Mo at 1.75 Å, 1 Gd at 2.40 Å, 1 K at 2.66 Å
O ×1 at 0.9647 0.8313 0.0483; neighbours 1 Mo at 1.95 Å, 1 Mg at 1.97 Å, 1 Gd at 2.34 Å, 2 K at 3.10–3.30 Å
O ×1 at 0.7862 0.3180 0.3669; neighbours 1 Mo at 1.78 Å, 1 Gd at 2.40 Å, 2 K at 3.18–3.36 Å
O ×1 at 0.2323 0.6930 0.6469; neighbours 1 Mo at 1.76 Å, 1 Gd at 2.39 Å, 1 K at 2.65 Å
Volume 332.4 Å³ per formula unit, formation energy -5975 kJ/mol

### Na5Co2S5
Space group I4mm (No. 107), 24 atoms in the conventional cell
Cell: a = 9.257 Å, c = 5.782 Å
Na ×8 at 0.8045 0.8045 0.6523; neighbours 5 S at 2.64–2.97 Å
Na ×2 at 0.0000 0.0000 0.0742; neighbours 6 S at 2.71–3.07 Å
Co ×4 at 0.0000 0.5000 0.2639; neighbours 4 S at 2.26 Å
S ×8 at 0.8125 0.5000 0.5137; neighbours 2 Co at 2.26 Å, 5 Na at 2.91–2.97 Å
S ×2 at 0.0000 0.0000 0.5435; neighbours 6 Na at 2.64–3.07 Å
Volume 247.7 Å³ per formula unit, formation energy -1073 kJ/mol

### Co2N7Br3O2
Space group P2_1 (No. 4), 28 atoms in the conventional cell
Cell: a = 5.735 Å, b = 11.031 Å, c = 8.333 Å, β = 94.09 °
Co ×2 at 0.9840 0.7415 0.7593; neighbours 4 N at 1.68–1.77 Å, 3 Br at 2.86–3.07 Å
Co ×2 at 0.9815 0.8697 0.0959; neighbours 4 N at 1.70–1.96 Å, 1 Br at 3.20 Å
Br ×2 at 0.4855 0.7302 0.7489; neighbours 2 N at 1.87 Å, 2 Co at 2.86–2.89 Å
Br ×2 at 0.0094 0.0528 0.5117; neighbours 1 N at 1.82 Å, 1 Co at 3.07 Å
Br ×2 at 0.5553 0.3340 0.6707; neighbours 1 N at 1.79 Å, 1 Co at 3.20 Å
N ×2 at 0.9925 0.5911 0.7013; neighbours 1 Co at 1.73 Å, 1 Br at 1.82 Å
N ×2 at 0.9853 0.7402 0.9606; neighbours 2 Co at 1.68–1.82 Å
N ×2 at 0.1419 0.8191 0.2628; neighbours 1 Co at 1.71 Å, 1 Br at 1.79 Å
N ×2 at 0.7838 0.9656 0.0020; neighbours 1 O at 1.15 Å, 1 Co at 1.70 Å
N ×2 at 0.2442 0.9631 0.0220; neighbours 1 O at 1.16 Å, 1 Co at 1.96 Å
N ×2 at 0.7346 0.8191 0.6762; neighbours 1 Co at 1.77 Å, 1 Br at 1.87 Å
N ×2 at 0.2185 0.8193 0.6830; neighbours 1 Co at 1.75 Å, 1 Br at 1.87 Å
O ×2 at 0.2985 0.5482 0.0639; neighbours 1 N at 1.15 Å
O ×2 at 0.7824 0.5212 0.0934; neighbours 1 N at 1.16 Å
Volume 262.9 Å³ per formula unit, formation energy 1429 kJ/mol

### CsZr6CCl15
Space group Pmma (No. 51), 92 atoms in the conventional cell
Cell: a = 18.481 Å, b = 14.027 Å, c = 9.761 Å
Cs ×4 at 0.7500 0.2478 0.8180; neighbours 10 Cl at 3.41–3.54 Å
Zr ×2 at 0.7500 0.5000 0.0997; neighbours 1 C at 2.24 Å, 5 Cl at 2.52–2.64 Å
Zr ×4 at 0.3864 0.0000 0.0827; neighbours 1 C at 2.25 Å, 5 Cl at 2.51–2.70 Å
Zr ×8 at 0.8376 0.3850 0.3286; neighbours 1 C at 2.29 Å, 5 Cl at 2.52–2.64 Å
Zr ×2 at 0.7500 0.5000 0.5586; neighbours 1 C at 2.24 Å, 5 Cl at 2.53–2.64 Å
Zr ×8 at 0.9693 0.1149 0.1551; neighbours 1 C at 2.28 Å, 5 Cl at 2.52–2.64 Å
C ×2 at 0.0000 0.0000 0.0000; neighbours 6 Zr at 2.25–2.28 Å
C ×2 at 0.7500 0.5000 0.3292; neighbours 6 Zr at 2.24–2.29 Å
Cl ×2 at 0.7500 0.0000 0.8170; neighbours 2 Zr at 2.70 Å, 2 Cs at 3.48 Å
Cl ×2 at 0.7500 0.5000 0.8288; neighbours 2 Zr at 2.64 Å, 2 Cs at 3.54 Å
Cl ×4 at 0.9425 0.5000 0.3283; neighbours 2 Zr at 2.52 Å
Cl ×4 at 0.0000 0.2524 0.0000; neighbours 2 Zr at 2.52 Å
Cl ×4 at 0.7500 0.2472 0.3366; neighbours 2 Zr at 2.52 Å
Cl ×8 at 0.9367 0.2499 0.3330; neighbours 2 Zr at 2.64 Å
Cl ×8 at 0.8394 0.1249 0.0792; neighbours 2 Zr at 2.51 Å, 1 Cs at 3.49 Å
Cl ×8 at 0.8462 0.3745 0.0709; neighbours 2 Zr at 2.52 Å, 1 Cs at 3.52 Å
Cl ×4 at 0.9319 0.0000 0.3408; neighbours 2 Zr at 2.52 Å
Cl ×8 at 0.8485 0.3758 0.5867; neighbours 2 Zr at 2.53 Å, 1 Cs at 3.41 Å
Cl ×8 at 0.4067 0.1255 0.2652; neighbours 2 Zr at 2.53 Å, 1 Cs at 3.46 Å
Volume 632.5 Å³ per formula unit, formation energy -4612 kJ/mol

### Mg6ZrCu
Space group Amm2 (No. 38), 16 atoms in the conventional cell
Cell: a = 4.875 Å, b = 6.083 Å, c = 11.163 Å
Mg ×4 at 0.0000 0.2541 0.0754; neighbours 8 Mg at 2.98–3.28 Å, 2 Zr at 3.05–3.31 Å, 2 Cu at 3.08 Å
Mg ×2 at 0.0000 0.0000 0.3348; neighbours 10 Mg at 3.00–3.28 Å, 2 Zr at 3.05 Å
Mg ×4 at 0.5000 0.7430 0.4217; neighbours 8 Mg at 2.96–3.23 Å, 2 Cu at 3.09–3.26 Å, 2 Zr at 3.10 Å
Mg ×2 at 0.5000 0.0000 0.1787; neighbours 10 Mg at 3.00–3.23 Å, 2 Cu at 3.04 Å
Zr ×2 at 0.0000 0.5000 0.3133; neighbours 2 Cu at 2.86 Å, 10 Mg at 3.05–3.31 Å
Cu ×2 at 0.5000 0.5000 0.1785; neighbours 2 Zr at 2.86 Å, 10 Mg at 3.04–3.26 Å
Volume 165.5 Å³ per formula unit, formation energy 67 kJ/mol

### Zr2N2O
Space group P1 (No. 1), 40 atoms in the conventional cell
Cell: a = 8.397 Å, b = 8.526 Å, c = 8.558 Å, α = 77.23 °, β = 66.80 °, γ = 62.76 °
Zr ×1 at 0.9389 0.0180 0.5241; neighbours 2 O at 2.04–2.12 Å, 4 N at 2.14–2.27 Å
Zr ×1 at 0.0359 0.1831 0.7699; neighbours 3 O at 2.09–2.29 Å, 4 N at 2.20–2.27 Å
Zr ×1 at 0.4834 0.2748 0.2132; neighbours 2 O at 2.15–2.24 Å, 5 N at 2.16–2.76 Å
Zr ×1 at 0.9392 0.6931 0.7949; neighbours 1 O at 2.09 Å, 5 N at 2.10–2.37 Å
Zr ×1 at 0.6786 0.6835 0.2396; neighbours 4 N at 2.13–2.32 Å, 3 O at 2.25–2.40 Å
Zr ×1 at 0.6069 0.5372 0.9364; neighbours 3 O at 1.96–2.34 Å, 3 N at 2.20–2.34 Å
Zr ×1 at 0.9487 0.4891 0.4879; neighbours 5 N at 2.07–2.58 Å, 3 O at 2.08–2.80 Å
Zr ×1 at 0.1542 0.4805 0.0601; neighbours 6 N at 2.14–2.68 Å, 1 O at 2.56 Å
Zr ×1 at 0.5675 0.9751 0.4841; neighbours 4 N at 2.01–2.25 Å, 3 O at 2.11–2.94 Å
Zr ×1 at 0.3348 0.9411 0.0142; neighbours 5 N at 2.06–2.97 Å, 1 O at 2.39 Å
Zr ×1 at 0.3058 0.5545 0.4631; neighbours 2 O at 2.11–2.28 Å, 5 N at 2.13–2.43 Å
Zr ×1 at 0.7104 0.0196 0.9589; neighbours 5 N at 2.21–2.48 Å, 2 O at 2.26–2.31 Å
Zr ×1 at 0.3801 0.2500 0.7613; neighbours 2 O at 2.15–2.19 Å, 5 N at 2.19–2.38 Å
Zr ×1 at 0.3125 0.7549 0.7392; neighbours 2 O at 2.05–2.16 Å, 4 N at 2.17–2.25 Å
Zr ×1 at 0.8914 0.2399 0.1800; neighbours 4 N at 2.05–2.22 Å, 2 O at 2.11–2.47 Å
Zr ×1 at 0.0131 0.8051 0.2427; neighbours 7 N at 2.20–2.37 Å
N ×1 at 0.3433 0.9959 0.7396; neighbours 5 Zr at 2.19–2.38 Å
N ×1 at 0.0166 0.7415 0.5262; neighbours 5 Zr at 2.13–2.58 Å
N ×1 at 0.0113 0.9402 0.7590; neighbours 5 Zr at 2.20–2.37 Å
N ×1 at 0.2260 0.5372 0.7703; neighbours 5 Zr at 2.10–2.43 Å
N ×1 at 0.2048 0.3302 0.5872; neighbours 1 N at 1.43 Å, 4 Zr at 2.25–2.33 Å
N ×1 at 0.2920 0.7229 0.0048; neighbours 5 Zr at 2.07–2.68 Å
N ×1 at 0.7662 0.2352 0.9973; neighbours 5 Zr at 2.21–2.34 Å
N ×1 at 0.6240 0.7717 0.9821; neighbours 5 Zr at 2.12–2.48 Å
N ×1 at 0.1991 0.5073 0.2808; neighbours 5 Zr at 2.14–2.32 Å
N ×1 at 0.7713 0.7335 0.4148; neighbours 4 Zr at 2.01–2.25 Å
N ×1 at 0.7670 0.0780 0.3529; neighbours 5 Zr at 2.06–2.76 Å
N ×1 at 0.4037 0.2702 0.4939; neighbours 1 N at 1.43 Å, 4 Zr at 2.16–2.25 Å
N ×1 at 0.9110 0.7549 0.0596; neighbours 5 Zr at 2.20–2.34 Å
N ×1 at 0.9126 0.4401 0.2544; neighbours 4 Zr at 2.05–2.28 Å
N ×1 at 0.4203 0.2466 0.0023; neighbours 5 Zr at 2.16–2.97 Å
N ×1 at 0.1176 0.9980 0.2454; neighbours 4 Zr at 2.06–2.26 Å
O ×1 at 0.5787 0.5594 0.7150; neighbours 3 Zr at 1.96–2.80 Å
O ×1 at 0.5402 0.9990 0.2445; neighbours 4 Zr at 2.11–2.40 Å
O ×1 at 0.6680 0.0536 0.7069; neighbours 4 Zr at 2.12–2.67 Å
O ×1 at 0.4100 0.7367 0.4670; neighbours 4 Zr at 2.11–2.94 Å
O ×1 at 0.5710 0.4823 0.2263; neighbours 5 Zr at 2.24–2.47 Å
O ×1 at 0.8848 0.4844 0.7723; neighbours 4 Zr at 2.09–2.29 Å
O ×1 at 0.1249 0.2357 0.9603; neighbours 5 Zr at 2.11–2.56 Å
O ×1 at 0.9343 0.2461 0.5675; neighbours 3 Zr at 2.04–2.09 Å
Volume 62.5 Å³ per formula unit, formation energy -1001 kJ/mol